# Crystal structures (computed, ±0.05 eV/atom)

BPI3Br3
Space group Pnma (No. 62), 32 atoms in the conventional cell
Cell: a = 12.604 Å, b = 11.321 Å, c = 7.297 Å
B ×4 at 0.3978 0.2500 0.2447; neighbours 3 Br at 1.98 Å, 1 P at 2.00 Å
P ×4 at 0.3581 0.2500 0.5102; neighbours 1 B at 2.00 Å, 3 I at 2.39 Å
I ×4 at 0.9879 0.7500 0.2013; neighbours 1 P at 2.39 Å
I ×8 at 0.2439 0.9211 0.0879; neighbours 1 P at 2.39 Å
Br ×8 at 0.9806 0.1027 0.2913; neighbours 1 B at 1.98 Å
Br ×4 at 0.2395 0.7500 0.6101; neighbours 1 B at 1.99 Å
Volume 260.3 Å³ per formula unit, formation energy -0.378 eV/atom

ErPdGa
Space group Pnma (No. 62), 12 atoms in the conventional cell
Cell: a = 6.786 Å, b = 4.394 Å, c = 7.544 Å
Er ×4 at 0.4836 0.2500 0.1986; neighbours 6 Pd at 2.86–3.41 Å, 6 Ga at 3.04–3.17 Å, 6 Er at 3.48–4.39 Å
Ga ×4 at 0.8242 0.2500 0.9243; neighbours 4 Pd at 2.57–2.69 Å, 6 Er at 3.04–3.17 Å
Pd ×4 at 0.7801 0.7500 0.0974; neighbours 4 Ga at 2.57–2.69 Å, 6 Er at 2.86–3.41 Å
Volume 56.2 Å³ per formula unit, formation energy -0.984 eV/atom

NO
Space group Pnma (No. 62), 8 atoms in the conventional cell
Cell: a = 4.771 Å, b = 2.637 Å, c = 7.624 Å
N ×4 at 0.7229 0.2500 0.4948; neighbours 1 O at 1.15 Å
O ×4 at 0.8344 0.2500 0.6280; neighbours 1 N at 1.15 Å
Volume 24.0 Å³ per formula unit, formation energy 0.413 eV/atom

RbZnN
Space group P-6m2 (No. 187), 3 atoms in the conventional cell
Cell: a = 5.262 Å, c = 3.570 Å
Rb ×1 at 0.0000 0.0000 0.0000; neighbours 3 N at 3.04 Å
Zn ×1 at 0.6667 0.3333 0.5000; neighbours 2 N at 1.79 Å
N ×1 at 0.6667 0.3333 0.0000; neighbours 2 Zn at 1.79 Å, 3 Rb at 3.04 Å
Volume 85.6 Å³ per formula unit, formation energy 0.212 eV/atom

Cs2SnF6
Space group P-3m1 (No. 164), 9 atoms in the conventional cell
Cell: a = 6.249 Å, c = 4.956 Å
Cs ×2 at 0.6667 0.3333 0.6962; neighbours 12 F at 3.08–3.26 Å
Sn ×1 at 0.0000 0.0000 0.0000; neighbours 6 F at 1.96 Å
F ×6 at 0.8490 0.1510 0.2189; neighbours 1 Sn at 1.96 Å, 4 Cs at 3.08–3.26 Å
Volume 167.6 Å³ per formula unit, formation energy -3.009 eV/atom
Same arrangement of atoms: Rb2HfF6, K2SnF6, K2PtF6, Cs2ZrF6

Mn2O3F
Space group Amm2 (No. 38), 60 atoms in the conventional cell
Cell: a = 14.766 Å, b = 6.178 Å, c = 6.458 Å
Mn ×4 at 0.6998 0.5000 0.4957; neighbours 4 O at 1.89 Å, 2 F at 2.10–2.12 Å
Mn ×2 at 0.5000 0.5000 0.5016; neighbours 4 O at 1.89–1.93 Å, 2 F at 2.03 Å
Mn ×4 at 0.8999 0.5000 0.4952; neighbours 4 O at 1.89–1.95 Å, 2 F at 1.99–2.08 Å
Mn ×4 at 0.7993 0.5000 0.0231; neighbours 5 O at 1.82–1.91 Å, 1 F at 1.99 Å
Mn ×4 at 0.3995 0.5000 0.9705; neighbours 5 O at 1.83–1.91 Å, 1 F at 1.96 Å
Mn ×2 at 0.0000 0.5000 0.0268; neighbours 5 O at 1.85–1.90 Å, 1 F at 1.97 Å
O ×4 at 0.2028 0.5000 0.3051; neighbours 3 Mn at 1.82–1.95 Å
O ×2 at 0.0000 0.5000 0.3130; neighbours 3 Mn at 1.85–1.89 Å
O ×8 at 0.2998 0.3086 0.9955; neighbours 3 Mn at 1.89–1.91 Å
O ×4 at 0.5000 0.3054 0.9781; neighbours 3 Mn at 1.89–1.91 Å
O ×8 at 0.9003 0.3058 0.0161; neighbours 3 Mn at 1.89–1.91 Å
O ×4 at 0.3972 0.5000 0.6873; neighbours 3 Mn at 1.83–1.93 Å
F ×4 at 0.4046 0.5000 0.2743; neighbours 3 Mn at 1.96–2.10 Å
F ×4 at 0.8061 0.5000 0.7161; neighbours 3 Mn at 1.99–2.12 Å
F ×2 at 0.0000 0.5000 0.7224; neighbours 3 Mn at 1.97–2.08 Å
Volume 58.9 Å³ per formula unit, formation energy -2.053 eV/atom

Li3CuS2
Space group Pmma (No. 51), 12 atoms in the conventional cell
Cell: a = 7.919 Å, b = 3.960 Å, c = 5.592 Å
Li ×2 at 0.7500 0.0000 0.7554; neighbours 4 S at 2.41–2.44 Å
Li ×4 at 0.5046 0.5000 0.2489; neighbours 4 S at 2.40–2.46 Å
Cu ×2 at 0.2500 0.0000 0.7393; neighbours 4 S at 2.39–2.46 Å
S ×2 at 0.0000 0.0000 0.0000; neighbours 6 Li at 2.41 Å, 2 Cu at 2.46 Å
S ×2 at 0.7500 0.5000 0.4998; neighbours 2 Cu at 2.39 Å, 6 Li at 2.40–2.46 Å
Volume 87.7 Å³ per formula unit, formation energy -1.219 eV/atom

SrEuHfNbO6
Space group F-43m (No. 216), 40 atoms in the conventional cell
Cell: a = 8.123 Å
Sr ×4 at 0.2500 0.7500 0.7500; neighbours 12 O at 2.87 Å
Eu ×4 at 0.2500 0.7500 0.2500; neighbours 12 O at 2.87 Å
Hf ×4 at 0.0000 0.0000 0.0000; neighbours 6 O at 2.05 Å
Nb ×4 at 0.0000 0.5000 0.0000; neighbours 6 O at 2.01 Å
O ×24 at 0.7529 0.5000 0.0000; neighbours 1 Nb at 2.01 Å, 1 Hf at 2.05 Å, 2 Sr at 2.87 Å, 2 Eu at 2.87 Å
Volume 134.0 Å³ per formula unit, formation energy -3.344 eV/atom
Same arrangement of atoms: KCaSmWO6, BaSrTbSnO6, KCaBiNbO6, KCaBiTiO6